# Relaxed crystal structures (calculated, from a machine-learned potential, ±5 kJ/mol per atom)

### Dy11Cd45
Space group F-43m (No. 216), 448 atoms in the conventional cell
Cell: a = 21.374 Å
Dy ×4 at 0.0000 0.0000 0.5000
Dy ×48 at 0.4858 0.3257 0.6743
Dy ×4 at 0.2500 0.2500 0.7500
Dy ×16 at 0.0933 0.0933 0.9067
Dy ×16 at 0.3392 0.8392 0.6608
Cd ×16 at 0.4165 0.4165 0.5835
Cd ×16 at 0.0876 0.5876 0.9124
Cd ×24 at 0.0000 0.0000 0.6569
Cd ×48 at 0.1096 0.2039 0.7961
Cd ×16 at 0.3359 0.3359 0.6641
Cd ×48 at 0.2369 0.0635 0.9365
Cd ×4 at 0.5000 0.0000 0.5000
Cd ×48 at 0.3594 0.9545 0.5455
Cd ×48 at 0.4874 0.8271 0.6729
Cd ×4 at 0.2500 0.7500 0.7500
Cd ×16 at 0.1704 0.6704 0.8296
Cd ×24 at 0.2500 0.7500 0.9103
Cd ×48 at 0.2352 0.0842 0.4158
Volume 1220.7 Å³ per formula unit, formation energy -1457 kJ/mol

---

### Cs2InI6O18
Space group P1 (No. 1), 27 atoms in the conventional cell
Cell: a = 7.768 Å, b = 7.803 Å, c = 7.849 Å, α = 97.42 °, β = 98.53 °, γ = 97.33 °
Cs ×1 at 0.6603 0.1526 0.1534; neighbours 12 O at 3.00–3.63 Å
Cs ×1 at 0.3317 0.8447 0.8323; neighbours 12 O at 2.99–3.80 Å
In ×1 at 0.9930 0.4937 0.4992; neighbours 6 O at 2.10–2.16 Å
I ×1 at 0.8490 0.1167 0.7006; neighbours 3 O at 1.78–1.83 Å
I ×1 at 0.1603 0.8699 0.3009; neighbours 3 O at 1.80 Å
I ×1 at 0.6030 0.6828 0.3254; neighbours 4 O at 1.78–2.25 Å
I ×1 at 0.3777 0.3037 0.6564; neighbours 3 O at 1.79–1.82 Å
I ×1 at 0.2012 0.3596 0.1197; neighbours 3 O at 1.78–1.89 Å
I ×1 at 0.7973 0.6546 0.8700; neighbours 3 O at 1.79–1.81 Å
O ×1 at 0.8380 0.2631 0.5367; neighbours 1 I at 1.83 Å, 1 In at 2.11 Å, 1 Cs at 3.08 Å
O ×1 at 0.1388 0.7341 0.4681; neighbours 1 I at 1.80 Å, 1 In at 2.13 Å, 1 Cs at 2.99 Å
O ×1 at 0.9275 0.2800 0.8922; neighbours 1 I at 1.81 Å, 1 Cs at 3.28 Å
O ×1 at 0.1067 0.7011 0.1130; neighbours 1 I at 1.81 Å, 1 Cs at 3.23 Å
O ×1 at 0.6189 0.0839 0.7066; neighbours 1 I at 1.78 Å, 2 Cs at 3.08–3.44 Å
O ×1 at 0.3980 0.8987 0.3273; neighbours 1 I at 1.81 Å, 2 Cs at 3.23–3.80 Å
O ×1 at 0.7547 0.5239 0.3334; neighbours 1 I at 1.82 Å, 1 In at 2.16 Å, 1 Cs at 3.00 Å
O ×1 at 0.2287 0.4656 0.6568; neighbours 1 I at 1.82 Å, 1 In at 2.10 Å, 1 Cs at 3.05 Å
O ×1 at 0.7662 0.8778 0.3958; neighbours 1 I at 1.82 Å, 1 Cs at 3.15 Å
O ×1 at 0.2127 0.1112 0.5916; neighbours 1 I at 1.81 Å, 1 Cs at 3.12 Å
O ×1 at 0.5586 0.6792 0.0964; neighbours 1 I at 1.78 Å, 2 Cs at 3.04–3.63 Å
O ×1 at 0.4217 0.3135 0.8878; neighbours 1 I at 1.79 Å, 2 Cs at 3.08–3.59 Å
O ×1 at 0.0392 0.3496 0.2636; neighbours 1 I at 1.81 Å, 1 In at 2.14 Å, 1 Cs at 3.09 Å
O ×1 at 0.9603 0.6563 0.7264; neighbours 1 I at 1.81 Å, 1 In at 2.12 Å, 1 Cs at 3.01 Å
O ×1 at 0.2347 0.1373 0.1115; neighbours 1 I at 1.78 Å, 2 Cs at 3.20–3.26 Å
O ×1 at 0.8234 0.8866 0.9322; neighbours 1 I at 1.79 Å, 2 Cs at 3.05–3.75 Å
O ×1 at 0.3943 0.4483 0.3002; neighbours 2 I at 1.89–2.25 Å, 1 Cs at 3.49 Å
O ×1 at 0.6041 0.6115 0.7024; neighbours 1 I at 1.81 Å, 1 Cs at 3.16 Å
Volume 461.3 Å³ per formula unit, formation energy -1829 kJ/mol

---

### MgMn4H2O8
Space group Pm (No. 6), 15 atoms in the conventional cell
Cell: a = 5.275 Å, b = 2.881 Å, c = 9.778 Å, β = 90.23 °
Mg ×1 at 0.4013 0.0000 0.8860; neighbours 6 O at 1.98–2.09 Å
Mn ×1 at 0.4431 0.5000 0.6165; neighbours 6 O at 1.92–2.26 Å
Mn ×1 at 0.0606 0.5000 0.1538; neighbours 5 O at 1.90–2.20 Å
Mn ×1 at 0.5828 0.0000 0.3487; neighbours 6 O at 1.87–1.97 Å
Mn ×1 at 0.9173 0.0000 0.8376; neighbours 6 O at 2.04–2.33 Å
H ×1 at 0.9296 0.5000 0.4523; neighbours 1 O at 0.97 Å
H ×1 at 0.6277 0.5000 0.0540; neighbours 1 O at 0.97 Å
O ×1 at 0.7456 0.5000 0.4540; neighbours 1 H at 0.97 Å, 3 Mn at 1.97–2.26 Å
O ×1 at 0.6472 0.5000 0.9554; neighbours 1 H at 0.97 Å, 2 Mg at 2.05 Å, 2 Mn at 2.33 Å
O ×1 at 0.3365 0.0000 0.4941; neighbours 3 Mn at 1.93–1.95 Å
O ×1 at 0.1549 0.0000 0.0379; neighbours 3 Mn at 1.90–2.32 Å, 1 Mg at 1.98 Å
O ×1 at 0.1807 0.5000 0.7869; neighbours 3 Mn at 2.06–2.17 Å, 2 Mg at 2.09 Å
O ×1 at 0.4294 0.5000 0.2587; neighbours 3 Mn at 1.87–2.20 Å
O ×1 at 0.8800 0.0000 0.2395; neighbours 3 Mn at 1.90–1.92 Å
O ×1 at 0.6077 0.0000 0.7119; neighbours 3 Mn at 1.92–2.04 Å, 1 Mg at 2.02 Å
Volume 148.6 Å³ per formula unit, formation energy -2770 kJ/mol

---

### ZrTaRu2
Space group Fm-3m (No. 225), 16 atoms in the conventional cell
Cell: a = 6.381 Å
Zr ×4 at 0.5000 0.0000 0.0000; neighbours 8 Ru at 2.76 Å, 6 Ta at 3.19 Å
Ta ×4 at 0.0000 0.0000 0.0000; neighbours 8 Ru at 2.76 Å, 6 Zr at 3.19 Å
Ru ×8 at 0.2500 0.7500 0.2500; neighbours 4 Ta at 2.76 Å, 4 Zr at 2.76 Å, 6 Ru at 3.19 Å
Volume 64.9 Å³ per formula unit, formation energy -196 kJ/mol

---

### K
Space group I4/mmm (No. 139), 2 atoms in the conventional cell
Cell: a = 4.666 Å, c = 6.502 Å
K ×2 at 0.5000 0.5000 0.0000; neighbours 12 K at 4.63–4.67 Å
Volume 70.8 Å³ per formula unit, formation energy 0 kJ/mol

---

### YC
Space group Fm-3m (No. 225), 8 atoms in the conventional cell
Cell: a = 5.069 Å
Y ×4 at 0.0000 0.5000 0.0000; neighbours 6 C at 2.53 Å, 12 Y at 3.58 Å
C ×4 at 0.5000 0.0000 0.5000; neighbours 6 Y at 2.53 Å
Volume 32.6 Å³ per formula unit, formation energy -24 kJ/mol


# Relaxed crystal structures (±0.05 eV/atom)

Ni2SbTe2
Space group P6_3/mmc (No. 194), 10 atoms in the conventional cell
Cell: a = 3.889 Å, c = 15.599 Å
Ni ×4; neighbours 3 Te at 2.56 Å, 3 Sb at 2.60 Å, 1 Ni at 2.63 Å
Sb ×2; neighbours 6 Ni at 2.60 Å
Te ×4; neighbours 3 Ni at 2.56 Å
Volume 102.2 Å³ per formula unit, formation energy -0.341 eV/atom

Li4CrW2TeO12
Space group P1 (No. 1), 20 atoms in the conventional cell
Cell: a = 5.053 Å, b = 5.353 Å, c = 7.358 Å, α = 94.44 °, β = 90.16 °, γ = 90.03 °
Li ×1; neighbours 6 O at 1.93–2.42 Å
Li ×1; neighbours 6 O at 1.93–2.47 Å
Li ×1; neighbours 6 O at 1.97–2.26 Å
Li ×1; neighbours 6 O at 1.93–2.42 Å
Cr ×1; neighbours 6 O at 1.96–2.00 Å
Te ×1; neighbours 6 O at 1.92–2.03 Å
W ×1; neighbours 6 O at 1.86–2.05 Å
W ×1; neighbours 6 O at 1.87–2.00 Å
O ×1; neighbours 1 Te at 1.93 Å, 2 Li at 1.98–2.30 Å, 1 W at 2.05 Å
O ×1; neighbours 1 W at 1.86 Å, 2 Li at 1.98–2.26 Å, 1 Cr at 2.00 Å
O ×1; neighbours 1 W at 1.87 Å, 2 Li at 1.93–2.25 Å, 1 Cr at 1.96 Å
O ×1; neighbours 1 W at 1.90 Å, 1 Li at 1.98 Å, 1 Te at 2.02 Å
O ×1; neighbours 1 W at 1.87 Å, 1 Cr at 1.97 Å, 2 Li at 1.98–2.37 Å
O ×1; neighbours 1 Te at 1.92 Å, 2 Li at 1.97–2.47 Å, 1 W at 2.00 Å
O ×1; neighbours 1 W at 1.93 Å, 2 Li at 1.94–2.42 Å, 1 Te at 2.00 Å
O ×1; neighbours 1 W at 1.90 Å, 3 Li at 1.93–2.37 Å, 1 Cr at 1.98 Å
O ×1; neighbours 1 Te at 1.93 Å, 2 Li at 1.99–2.42 Å, 1 W at 2.04 Å
O ×1; neighbours 1 W at 1.92 Å, 3 Li at 1.93–2.33 Å, 1 Cr at 1.97 Å
O ×1; neighbours 1 W at 1.88 Å, 2 Li at 1.98–2.17 Å, 1 Cr at 1.99 Å
O ×1; neighbours 1 W at 1.90 Å, 1 Li at 2.00 Å, 1 Te at 2.03 Å
Volume 198.4 Å³ per formula unit, formation energy -2.078 eV/atom

Li2Mn3FeO8
Space group R-3m (No. 166), 42 atoms in the conventional cell
Cell: a = 5.741 Å, c = 14.378 Å
Li ×6; neighbours 4 O at 1.92–2.04 Å
Mn ×9; neighbours 6 O at 1.92–1.94 Å
Fe ×3; neighbours 6 O at 2.01 Å
O ×6; neighbours 3 Mn at 1.94 Å, 1 Li at 2.04 Å
O ×18; neighbours 2 Mn at 1.92 Å, 1 Li at 1.92 Å, 1 Fe at 2.01 Å
Volume 136.8 Å³ per formula unit, formation energy -2.019 eV/atom

LuZr3
Space group P6_3/mmc (No. 194), 8 atoms in the conventional cell
Cell: a = 6.582 Å, c = 5.177 Å
Lu ×2; neighbours 12 Zr at 3.23–3.29 Å, 6 Lu at 4.60 Å
Zr ×6; neighbours 8 Zr at 3.19–3.35 Å, 4 Lu at 3.23–3.29 Å
Volume 97.1 Å³ per formula unit, formation energy 0.019 eV/atom

Mg2Ir5B2As
Space group P4/mbm (No. 127), 20 atoms in the conventional cell
Cell: a = 9.347 Å, c = 2.952 Å
Mg ×4; neighbours 1 B at 2.65 Å, 10 Ir at 2.74–2.93 Å, 2 Mg at 2.95 Å
B ×4; neighbours 6 Ir at 2.16–2.22 Å, 1 Mg at 2.65 Å
As ×2; neighbours 8 Ir at 2.58 Å
Ir ×2; neighbours 4 B at 2.22 Å, 4 Mg at 2.74 Å, 6 Ir at 2.76–2.95 Å
Ir ×8; neighbours 2 B at 2.16 Å, 2 As at 2.58 Å, 6 Ir at 2.76–2.99 Å, 4 Mg at 2.81–2.93 Å
Volume 129.0 Å³ per formula unit, formation energy -0.385 eV/atom

ZnBi2TiO6
Space group P1 (No. 1), 10 atoms in the conventional cell
Cell: a = 3.764 Å, b = 4.782 Å, c = 7.650 Å, α = 88.76 °, β = 89.40 °, γ = 88.52 °
Ti ×1; neighbours 5 O at 1.73–2.01 Å
Zn ×1; neighbours 5 O at 1.91–2.12 Å
Bi ×1; neighbours 6 O at 2.20–2.81 Å
Bi ×1; neighbours 7 O at 2.13–2.87 Å
O ×1; neighbours 2 Zn at 2.00–2.07 Å, 2 Bi at 2.17–2.21 Å
O ×1; neighbours 1 Zn at 1.91 Å, 3 Bi at 2.13–2.81 Å
O ×1; neighbours 2 Ti at 1.95–1.98 Å, 2 Bi at 2.23–2.86 Å
O ×1; neighbours 1 Ti at 1.73 Å, 2 Bi at 2.79–2.87 Å
O ×1; neighbours 1 Ti at 2.01 Å, 1 Zn at 2.11 Å, 2 Bi at 2.20–2.27 Å
O ×1; neighbours 1 Ti at 1.89 Å, 1 Zn at 2.12 Å, 2 Bi at 2.15–2.76 Å
Volume 137.6 Å³ per formula unit, formation energy -1.943 eV/atom